## YW2ReO8 polymorphs (calculated, machine-learned potential, ±7 meV/atom)

1) P-1, 146.2 Å³ per formula unit, relative energy 154 meV/atom; a = 5.150 Å, b = 5.541 Å, c = 6.162 Å, α = 115.8 °, β = 106.3 °, γ = 96.4 °
   Y (0.000, 0.000, 0.500): 8 O at 2.23–2.62 Å
   Re (0.500, 0.500, 0.500): 4 O at 2.03 Å
   W (0.232, 0.811, 0.987): 6 O at 1.79–2.14 Å
   O (0.211, 0.732, 0.236): 1 W at 1.79 Å, 1 Y at 2.30 Å
   O (0.266, 0.484, 0.712): 1 W at 1.94 Å, 1 Re at 2.03 Å, 1 Y at 2.43 Å
   O (0.152, 0.192, 0.220): 2 W at 2.02–2.14 Å, 1 Re at 2.03 Å, 1 Y at 2.62 Å
   O (0.351, 0.035, 0.830): 2 W at 2.00 Å, 1 Y at 2.23 Å
2) P2/c, 138.9 Å³ per formula unit, relative energy 0 meV/atom; a = 5.079 Å, b = 5.611 Å, c = 10.712 Å, β = 114.5 °
   Y (0.500, 0.670, 0.250): 6 O at 2.18–2.26 Å
   Re (0.000, 0.362, 0.250): 6 O at 1.99–2.04 Å
   W (0.284, 0.131, 0.006): 6 O at 1.90–2.08 Å, 1 W at 2.69 Å
   O (0.771, 0.354, 0.364): 1 W at 1.97 Å, 1 Re at 2.01 Å, 1 Y at 2.26 Å
   O (0.289, 0.868, 0.874): 1 Re at 1.99 Å, 2 W at 2.01–2.05 Å
   O (0.248, 0.623, 0.378): 1 W at 1.90 Å, 1 Re at 2.04 Å, 1 Y at 2.24 Å
   O (0.836, 0.888, 0.402): 2 W at 1.92–2.08 Å, 1 Y at 2.18 Å

* * *

## YW3O8 polymorphs (±1.9 kcal/mol)

A) P1, 145.2 Å³ per formula unit, energy above the lowest 16.7 kcal/mol
   Y: 6 O at 2.16–2.38 Å
   W: 6 O at 1.80–2.20 Å, 2 W at 2.54–2.78 Å
   O: 1 to 3 W at 1.80–2.20 Å, 0 to 1 Y at 2.16–2.38 Å

B) P2/c, 138.4 Å³ per formula unit, energy above the lowest 0.0 kcal/mol
   Y: 6 O at 2.16–2.34 Å
   W: 6 O at 1.93–2.07 Å, 0 to 1 W at 2.60 Å
   O: 2 to 3 W at 1.93–2.07 Å, 0 to 1 Y at 2.16–2.34 Å

* * *

## YWN3 polymorphs (±3 kJ/mol)

A) Pmc2_1, 63.8 Å³ per formula unit, relative energy 1.9 kJ/mol
   Y: 8 N at 2.30–2.65 Å
   W: 6 N at 1.80–2.88 Å
   N: 2 W at 1.86–2.88 Å, 4 Y at 2.54–2.65 Å
   N: 2 W at 1.80–2.34 Å, 2 Y at 2.44 Å
   N: 2 W at 1.94 Å, 2 Y at 2.30–2.40 Å

B) R3c, 60.5 Å³ per formula unit, relative energy 0.0 kJ/mol
   Y: 12 N at 2.35–3.25 Å
   W: 6 N at 1.88–2.19 Å
   N: 2 W at 1.88–2.19 Å, 4 Y at 2.35–3.25 Å

C) Ama2, 73.0 Å³ per formula unit, relative energy 9.1 kJ/mol
   Y: 6 N at 2.30–2.52 Å
   W: 5 N at 1.79–2.14 Å
   N: 1 W at 1.85 Å, 3 Y at 2.30–2.40 Å
   N: 3 W at 2.00–2.14 Å, 1 Y at 2.52 Å
   N: 1 W at 1.79 Å, 2 Y at 2.37 Å

D) Cmcm, 67.3 Å³ per formula unit, relative energy 4.4 kJ/mol
   Y: 7 N at 2.37–2.46 Å
   W: 4 N at 1.82–1.93 Å
   N: 1 W at 1.82 Å, 3 Y at 2.37–2.46 Å
   N: 2 W at 1.93 Å, 1 Y at 2.44 Å

E) C2/c, 73.0 Å³ per formula unit, relative energy 7.0 kJ/mol
   Y: 8 N at 2.36–3.13 Å
   Y: 6 N at 2.28–2.40 Å
   W: 4 N at 1.78–1.93 Å
   N: 1 W at 1.78 Å, 2 Y at 2.28–2.45 Å
   N: 2 W at 1.90–1.93 Å, 2 Y at 2.55–3.13 Å
   N: 1 W at 1.85 Å, 3 Y at 2.36–2.40 Å

F) P2_1/m, 77.0 Å³ per formula unit, relative energy 15.4 kJ/mol
   Y: 6 N at 2.33–2.42 Å
   W: 5 N at 1.82–2.16 Å
   N: 1 W at 1.82 Å, 3 Y at 2.40–2.42 Å
   N: 1 W at 1.85 Å, 3 Y at 2.33 Å
   N: 3 W at 1.97–2.16 Å

* * *

## YZn polymorphs (±0.3 kcal/mol)

A) Fm-3m, 51.0 Å³ per formula unit, relative energy 14.7 kcal/mol
   Y: 6 Zn at 2.94 Å, 12 Y at 4.16 Å
   Zn: 6 Y at 2.94 Å

B) Pm-3m, 45.2 Å³ per formula unit, relative energy 0.0 kcal/mol
   Y: 8 Zn at 3.08 Å, 6 Y at 3.56 Å
   Zn: 8 Y at 3.08 Å

* * *

## YZn5 polymorphs (±7 meV/atom)

A) P6/mmm, 101.3 Å³ per formula unit, energy above the lowest 0 meV/atom
   Y: 18 Zn at 3.06–3.37 Å, 2 Y at 4.17 Å
   Zn: 8 Zn at 2.59–2.65 Å, 4 Y at 3.37 Å
   Zn: 6 Zn at 2.59 Å, 3 Y at 3.06 Å

B) P6_3/mmc, 102.0 Å³ per formula unit, energy above the lowest 9 meV/atom
   Y: 16 Zn at 3.06–3.67 Å, 2 Y at 3.84 Å
   Zn: 6 Zn at 2.61 Å, 6 Y at 3.67 Å
   Zn: 9 Zn at 2.56–2.83 Å, 3 Y at 3.06 Å
   Zn: 8 Zn at 2.48–2.73 Å, 4 Y at 3.30 Å
   Zn: 10 Zn at 2.48–2.83 Å, 2 Y at 3.14 Å
   Zn: 9 Zn at 2.61–2.98 Å, 3 Y at 3.06–3.11 Å

* * *

## Yb2S3 polymorphs

a) C2/c, 117.8 Å³ per formula unit, energy above the lowest 0 meV/atom; a = 9.091 Å, b = 9.743 Å, c = 6.975 Å, β = 130.3 °
   Yb (0.750, 0.593, 0.326): 6 S at 2.67–2.73 Å
   S (0.617, 0.650, 0.572): 4 Yb at 2.67–2.73 Å
   S (0.000, 0.550, 0.250): 4 Yb at 2.68 Å
b) P6_3cm, 120.4 Å³ per formula unit, energy above the lowest 12 meV/atom; a = 6.758 Å, c = 18.272 Å
   Yb (0.000, 0.000, 0.843): 6 S at 2.59–2.79 Å
   Yb (0.667, 0.333, 0.708): 6 S at 2.56–2.85 Å
   Yb (0.333, 0.667, 0.508): 6 S at 2.62–2.78 Å
   Yb (0.000, 0.000, 0.547): 6 S at 2.71 Å
   S (0.700, 0.700, 0.448): 4 Yb at 2.62–2.79 Å
   S (0.337, 0.337, 0.276): 3 Yb at 2.56–2.59 Å
   S (0.370, 0.000, 0.105): 5 Yb at 2.71–2.85 Å